Relaxed crystal structures (calculated, from a machine-learned potential, ±5 kJ/mol per atom)

GdNi2Ge2
Space group I4/mmm (No. 139), 10 atoms in the conventional cell
Cell: a = 4.042 Å, c = 9.814 Å
Gd ×2 at 0.5000 0.5000 0.5000; neighbours 10 Ge at 3.12–3.65 Å, 8 Ni at 3.18 Å, 4 Gd at 4.04 Å
Ni ×4 at 0.0000 0.5000 0.7500; neighbours 4 Ge at 2.35 Å, 4 Ni at 2.86 Å, 4 Gd at 3.18 Å
Ge ×4 at 0.5000 0.5000 0.8717; neighbours 4 Ni at 2.35 Å, 1 Ge at 2.52 Å, 5 Gd at 3.12–3.65 Å
Volume 80.2 Å³ per formula unit, formation energy -371 kJ/mol
Same arrangement of atoms: NpNi2Si2, CeRu2P2, HoFe2Si2, PuCo2Si2

Gd2Ge2O7
Space group P1 (No. 1), 66 atoms in the conventional cell
Cell: a = 6.764 Å, b = 6.831 Å, c = 18.384 Å, α = 88.40 °, β = 85.88 °, γ = 88.13 °
Gd: neighbours 7 to 9 O at 2.25–3.27 Å
Ge: neighbours 4 O at 1.71–1.86 Å
O: neighbours 1 to 2 Ge at 1.71–1.86 Å, 1 to 4 Gd at 2.25–3.27 Å
Volume 141.1 Å³ per formula unit, formation energy -3104 kJ/mol

Gd4Ge3O13
Space group P-1 (No. 2), 40 atoms in the conventional cell
Cell: a = 6.623 Å, b = 9.201 Å, c = 9.878 Å, α = 63.46 °, β = 89.66 °, γ = 71.50 °
Gd ×2 at 0.2721 0.4358 0.7797; neighbours 8 O at 2.24–2.82 Å
Gd ×2 at 0.3345 0.8401 0.4981; neighbours 8 O at 2.28–2.68 Å
Gd ×2 at 0.1918 0.1032 0.6995; neighbours 8 O at 2.25–3.16 Å
Gd ×2 at 0.2033 0.6538 0.0010; neighbours 8 O at 2.27–2.76 Å
Ge ×2 at 0.2769 0.9529 0.1095; neighbours 4 O at 1.73–1.83 Å
Ge ×2 at 0.2404 0.5224 0.3938; neighbours 4 O at 1.75 Å
Ge ×2 at 0.2899 0.2540 0.1663; neighbours 4 O at 1.74–1.81 Å
O ×2 at 0.2839 0.5903 0.5272; neighbours 1 Ge at 1.75 Å, 2 Gd at 2.27–2.32 Å
O ×2 at 0.0449 0.0705 0.4843; neighbours 1 O at 1.50 Å, 3 Gd at 2.31–2.52 Å
O ×2 at 0.3767 0.5712 0.2349; neighbours 1 Ge at 1.76 Å, 2 Gd at 2.27–2.31 Å
O ×2 at 0.4187 0.3781 0.0287; neighbours 1 Ge at 1.76 Å, 3 Gd at 2.37–2.46 Å
O ×2 at 0.4603 0.0778 0.3290; neighbours 1 Ge at 1.74 Å, 3 Gd at 2.48–2.68 Å
O ×2 at 0.1836 0.1862 0.0447; neighbours 2 Ge at 1.81 Å, 2 Gd at 2.44–2.82 Å
O ×2 at 0.3073 0.2967 0.4891; neighbours 1 Ge at 1.75 Å, 2 Gd at 2.28–2.37 Å
O ×2 at 0.2036 0.9192 0.9608; neighbours 1 Ge at 1.73 Å, 2 Gd at 2.29–2.36 Å
O ×2 at 0.0591 0.4166 0.1599; neighbours 1 Ge at 1.74 Å, 3 Gd at 2.42–2.76 Å
O ×2 at 0.1507 0.9030 0.2710; neighbours 1 Ge at 1.74 Å, 2 Gd at 2.30 Å
O ×2 at 0.4471 0.1464 0.8263; neighbours 1 Ge at 1.74 Å, 2 Gd at 2.34–2.37 Å
O ×2 at 0.0284 0.3609 0.6946; neighbours 1 Ge at 1.75 Å, 2 Gd at 2.24 Å
O ×2 at 0.2600 0.7252 0.7510; neighbours 4 Gd at 2.32–3.16 Å
Volume 252.1 Å³ per formula unit, formation energy -5506 kJ/mol

Gd3VGeO9
Space group P2_1/c (No. 14), 56 atoms in the conventional cell
Cell: a = 6.896 Å, b = 12.174 Å, c = 9.588 Å, β = 115.34 °
Gd ×4 at 0.0518 0.3647 0.3842; neighbours 8 O at 2.35–2.56 Å
Gd ×4 at 0.4001 0.3604 0.1618; neighbours 8 O at 2.30–2.67 Å
Gd ×4 at 0.6349 0.1049 0.1300; neighbours 7 O at 2.26–2.48 Å
V ×4 at 0.2199 0.6617 0.0175; neighbours 4 O at 1.69–1.73 Å
Ge ×4 at 0.1920 0.0976 0.2481; neighbours 4 O at 1.73–1.79 Å
O ×4 at 0.0285 0.3338 0.1352; neighbours 1 V at 1.71 Å, 2 Gd at 2.35–2.49 Å
O ×4 at 0.0657 0.5743 0.4087; neighbours 1 Ge at 1.79 Å, 3 Gd at 2.28–2.56 Å
O ×4 at 0.2865 0.5396 0.1152; neighbours 1 V at 1.71 Å, 2 Gd at 2.30–2.40 Å
O ×4 at 0.1718 0.1710 0.3956; neighbours 1 Ge at 1.73 Å, 2 Gd at 2.39–2.49 Å
O ×4 at 0.2430 0.7489 0.1668; neighbours 1 V at 1.73 Å, 3 Gd at 2.35–2.67 Å
O ×4 at 0.3810 0.4186 0.3860; neighbours 4 Gd at 2.26–2.36 Å
O ×4 at 0.3204 0.1662 0.1470; neighbours 1 Ge at 1.78 Å, 3 Gd at 2.36–2.43 Å
O ×4 at 0.5936 0.2848 0.0330; neighbours 1 V at 1.69 Å, 2 Gd at 2.35 Å
O ×4 at 0.7233 0.4611 0.2175; neighbours 1 Ge at 1.75 Å, 2 Gd at 2.39–2.44 Å
Volume 181.9 Å³ per formula unit, formation energy -4332 kJ/mol


Gd2Zn6Ge3
Space group P-62m (No. 189), 11 atoms in the conventional cell
Cell: a = 7.541 Å, c = 4.008 Å
Gd ×2 at 0.6667 0.3333 0.0000; neighbours 6 Ge at 3.08 Å, 9 Zn at 3.19–3.37 Å, 5 Gd at 4.01–4.35 Å
Zn ×3 at 0.2873 0.2873 0.5000; neighbours 3 Ge at 2.47–2.62 Å, 4 Zn at 2.77 Å, 4 Gd at 3.37 Å
Zn ×3 at 0.1910 0.0000 0.0000; neighbours 2 Ge at 2.48 Å, 6 Zn at 2.49–2.77 Å, 2 Gd at 3.19 Å
Ge ×3 at 0.3855 0.0000 0.5000; neighbours 5 Zn at 2.47–2.62 Å, 4 Gd at 3.08 Å
Volume 197.4 Å³ per formula unit, formation energy -480 kJ/mol
Same arrangement of atoms: Sm2Zn6Ge3, Pr2Zn6Ge3, Ce2Zn6Ge3, Nd2Zn6Ge3

GdH2I3O10
Space group P2_1 (No. 4), 32 atoms in the conventional cell
Cell: a = 7.233 Å, b = 6.587 Å, c = 9.849 Å, β = 110.08 °
Gd ×2 at 0.7582 0.6489 0.1905; neighbours 8 O at 2.31–2.48 Å
H ×2 at 0.7689 0.9844 0.6158; neighbours 1 O at 0.97 Å
H ×2 at 0.6001 0.8872 0.4877; neighbours 1 O at 0.97 Å
I ×2 at 0.1607 0.6319 0.0333; neighbours 3 O at 1.80 Å
I ×2 at 0.8666 0.4993 0.5917; neighbours 3 O at 1.79–1.82 Å
I ×2 at 0.5246 0.1755 0.2253; neighbours 3 O at 1.80–1.83 Å
O ×2 at 0.0431 0.5171 0.1498; neighbours 1 I at 1.81 Å, 1 Gd at 2.39 Å
O ×2 at 0.0908 0.4370 0.8946; neighbours 1 I at 1.82 Å, 1 Gd at 2.48 Å
O ×2 at 0.4110 0.5603 0.1335; neighbours 1 I at 1.80 Å, 1 Gd at 2.45 Å
O ×2 at 0.7321 0.4918 0.3998; neighbours 1 I at 1.81 Å, 1 Gd at 2.37 Å
O ×2 at 0.6706 0.4425 0.6581; neighbours 1 I at 1.79 Å
O ×2 at 0.6978 0.2924 0.1501; neighbours 1 I at 1.83 Å, 1 Gd at 2.40 Å
O ×2 at 0.6667 0.6034 0.9394; neighbours 1 I at 1.80 Å, 1 Gd at 2.35 Å
O ×2 at 0.0324 0.7448 0.3954; neighbours 1 I at 1.82 Å, 1 Gd at 2.38 Å
O ×2 at 0.6583 0.9411 0.2745; neighbours 1 I at 1.80 Å, 1 Gd at 2.31 Å
O ×2 at 0.7001 0.8586 0.5806; neighbours 2 H at 0.97 Å
Volume 220.4 Å³ per formula unit, formation energy -1700 kJ/mol

NaGdRe4H8O20
Space group P-4n2 (No. 118), 68 atoms in the conventional cell
Cell: a = 12.468 Å, c = 5.641 Å
Na ×2 at 0.5000 0.5000 0.0000; neighbours 8 O at 2.42–2.61 Å
Gd ×2 at 0.5000 0.0000 0.2500; neighbours 8 O at 2.38–2.40 Å
Re ×8 at 0.4073 0.7112 0.4482; neighbours 4 O at 1.72–1.75 Å
H ×8 at 0.3376 0.1348 0.5086; neighbours 1 O at 0.97 Å
H ×8 at 0.2857 0.0215 0.4902; neighbours 1 O at 0.97 Å
O ×8 at 0.4369 0.8479 0.4694; neighbours 1 Re at 1.75 Å, 1 Gd at 2.40 Å
O ×8 at 0.2716 0.6927 0.4877; neighbours 1 Re at 1.72 Å
O ×8 at 0.4765 0.6416 0.6625; neighbours 1 Re at 1.72 Å, 1 Na at 2.61 Å
O ×8 at 0.4471 0.6702 0.1693; neighbours 1 Re at 1.73 Å, 1 Na at 2.42 Å
O ×8 at 0.3539 0.0588 0.4890; neighbours 2 H at 0.97 Å, 1 Gd at 2.38 Å
Volume 438.4 Å³ per formula unit, formation energy -5444 kJ/mol